# Relaxed crystal structures (computed, ±0.7 kcal/mol per atom)

Tl3NbSe4
Space group I-43m (No. 217), 16 atoms in the conventional cell
Cell: a = 7.781 Å
Nb ×2; neighbours 4 Se at 2.40 Å
Tl ×6; neighbours 8 Se at 3.18–3.80 Å
Se ×8; neighbours 1 Nb at 2.40 Å, 6 Tl at 3.18–3.80 Å
Volume 235.5 Å³ per formula unit, formation energy -106 kcal/mol
Same arrangement of atoms: Na3PSe4, Na3PS4, Na3SbS4, K3SbS4

Nb2VSe4
Space group C2/m (No. 12), 14 atoms in the conventional cell
Cell: a = 13.637 Å, b = 3.480 Å, c = 6.282 Å, β = 115.48 °
Nb ×4; neighbours 6 Se at 2.56–2.80 Å
V ×2; neighbours 6 Se at 2.53–2.60 Å
Se ×4; neighbours 2 V at 2.60 Å, 3 Nb at 2.71–2.80 Å
Se ×4; neighbours 1 V at 2.53 Å, 3 Nb at 2.56–2.57 Å
Volume 134.6 Å³ per formula unit, formation energy -163 kcal/mol

Nb4VSe8
Space group P6_3/mmc (No. 194), 26 atoms in the conventional cell
Cell: a = 6.891 Å, c = 12.656 Å
Nb ×2; neighbours 6 Se at 2.60 Å
Nb ×6; neighbours 6 Se at 2.57–2.61 Å
V ×2; neighbours 6 Se at 2.52 Å
Se ×4; neighbours 3 Nb at 2.57 Å
Se ×12; neighbours 1 V at 2.52 Å, 3 Nb at 2.60 Å
Volume 260.3 Å³ per formula unit, formation energy -320 kcal/mol
Same arrangement of atoms: MnNb4S8, CoNb4Se8, Nb4VS8, TiNb4S8

# Relaxed crystal structures (±0.05 eV/atom)

### Nb3VSe6
Space group P6_322 (No. 182), 20 atoms in the conventional cell
Cell: a = 5.983 Å, c = 12.703 Å
Nb ×2 at 0.0000 0.0000 0.0000
Nb ×4 at 0.6667 0.3333 0.5003
V ×2 at 0.6667 0.3333 0.7500
Se ×12 at 0.3285 0.9953 0.8691
Volume 196.9 Å³ per formula unit, formation energy -1.075 eV/atom

### Nb3WSe8
Space group Cm (No. 8), 24 atoms in the conventional cell
Cell: a = 12.812 Å, b = 3.394 Å, c = 11.777 Å, β = 98.79 °
Nb ×2 at 0.5008 0.5000 0.9905
Nb ×2 at 0.9999 0.5000 0.2504
Nb ×2 at 0.9993 0.0000 0.5081
W ×2 at 0.5002 0.0000 0.7497
Se ×2 at 0.8666 0.5000 0.5661
Se ×2 at 0.8685 0.0000 0.8061
Se ×2 at 0.8700 0.5000 0.0598
Se ×2 at 0.8685 0.0000 0.3147
Se ×2 at 0.6312 0.5000 0.3590
Se ×2 at 0.6324 0.0000 0.6094
Se ×2 at 0.6329 0.5000 0.8494
Se ×2 at 0.6315 0.0000 0.1039
Volume 253.1 Å³ per formula unit, formation energy -0.878 eV/atom

### Nb3WSe8
Space group Cm (No. 8), 24 atoms in the conventional cell
Cell: a = 25.342 Å, b = 3.397 Å, c = 5.890 Å, β = 94.45 °
Nb ×2 at 0.2496 0.5000 0.2563
Nb ×2 at 0.4999 0.0000 0.4904
Nb ×2 at 0.2497 0.0000 0.7443
W ×2 at 0.4999 0.5000 0.0085
Se ×2 at 0.0668 0.0000 0.3512
Se ×2 at 0.3171 0.5000 0.6069
Se ×2 at 0.0640 0.5000 0.8587
Se ×2 at 0.3155 0.0000 0.1045
Se ×2 at 0.1825 0.5000 0.5621
Se ×2 at 0.4360 0.0000 0.8158
Se ×2 at 0.1839 0.0000 0.0605
Se ×2 at 0.4332 0.5000 0.3068
Volume 252.8 Å³ per formula unit, formation energy -0.874 eV/atom

### NbWSe4
Space group P-6m2 (No. 187), 6 atoms in the conventional cell
Cell: a = 3.355 Å, c = 12.831 Å
Nb ×1 at 0.0000 0.0000 0.5000
W ×1 at 0.6667 0.3333 0.0000
Se ×2 at 0.6667 0.3333 0.6322
Se ×2 at 0.0000 0.0000 0.8718
Volume 125.1 Å³ per formula unit, formation energy -0.786 eV/atom

### ZnNb12Se16
Space group P-1 (No. 2), 29 atoms in the conventional cell
Cell: a = 6.921 Å, b = 9.976 Å, c = 10.558 Å, α = 118.19 °, β = 109.13 °, γ = 90.00 °
Nb ×2 at 0.4283 0.4867 0.1085
Nb ×2 at 0.9304 0.4871 0.1093
Nb ×2 at 0.6317 0.6213 0.5125
Nb ×2 at 0.1312 0.6227 0.5137
Nb ×2 at 0.5629 0.8911 0.3773
Nb ×2 at 0.0649 0.8911 0.3787
Zn ×1 at 0.0000 0.0000 0.0000
Se ×2 at 0.0149 0.3391 0.2787
Se ×2 at 0.5140 0.3384 0.2788
Se ×2 at 0.2054 0.9407 0.6618
Se ×2 at 0.7060 0.9394 0.6607
Se ×2 at 0.9057 0.7218 0.0604
Se ×2 at 0.4044 0.7206 0.0595
Se ×2 at 0.2086 0.3334 0.6669
Se ×2 at 0.7082 0.3333 0.6664
Volume 596.4 Å³ per formula unit, formation energy -0.971 eV/atom

### Nb3Si2
Space group P4/mbm (No. 127), 10 atoms in the conventional cell
Cell: a = 6.709 Å, c = 3.489 Å
Nb ×2 at 0.5000 0.5000 0.0000
Nb ×4 at 0.6712 0.1712 0.5000
Si ×4 at 0.1276 0.6276 0.0000
Volume 78.5 Å³ per formula unit, formation energy -0.695 eV/atom

### Nb5Si3
Space group I4/mcm (No. 140), 32 atoms in the conventional cell
Cell: a = 10.009 Å, c = 5.052 Å
Nb ×16 at 0.9241 0.2196 0.5000
Nb ×4 at 0.0000 0.5000 0.2500
Si ×8 at 0.8353 0.3353 0.0000
Si ×4 at 0.5000 0.5000 0.7500
Volume 126.5 Å³ per formula unit, formation energy -0.683 eV/atom

### Nb3Si
Space group Pm-3m (No. 221), 4 atoms in the conventional cell
Cell: a = 4.044 Å
Nb ×3 at 0.0000 0.5000 0.5000
Si ×1 at 0.0000 0.0000 0.0000
Volume 66.1 Å³ per formula unit, formation energy -0.267 eV/atom